Crystal structures (computed, from a machine-learned potential, ±0.05 eV/atom)

YbCdPb
Space group P-62m (No. 189), 9 atoms in the conventional cell
Cell: a = 7.685 Å, c = 4.675 Å
Yb ×3; neighbours 5 Pb at 3.25–3.28 Å, 6 Cd at 3.44–3.67 Å, 4 Yb at 3.98 Å
Cd ×3; neighbours 4 Pb at 2.94–3.02 Å, 2 Cd at 3.32 Å, 6 Yb at 3.44–3.67 Å
Pb ×2; neighbours 3 Cd at 2.94 Å, 6 Yb at 3.28 Å
Pb ×1; neighbours 6 Cd at 3.02 Å, 3 Yb at 3.25 Å
Volume 79.7 Å³ per formula unit, formation energy -0.494 eV/atom

Yb2CdPb
Space group Fm-3m (No. 225), 16 atoms in the conventional cell
Cell: a = 7.639 Å
Yb ×8; neighbours 4 Cd at 3.31 Å, 4 Pb at 3.31 Å, 6 Yb at 3.82 Å
Cd ×4; neighbours 8 Yb at 3.31 Å
Pb ×4; neighbours 8 Yb at 3.31 Å
Volume 111.4 Å³ per formula unit, formation energy -0.543 eV/atom

PdCd3
Space group Pm-3m (No. 221), 4 atoms in the conventional cell
Cell: a = 4.158 Å
Cd ×3; neighbours 4 Pd at 2.94 Å, 8 Cd at 2.94 Å
Pd ×1; neighbours 12 Cd at 2.94 Å
Volume 71.9 Å³ per formula unit, formation energy -0.289 eV/atom

PdCd3
Space group P6_3/mmc (No. 194), 8 atoms in the conventional cell
Cell: a = 5.901 Å, c = 4.769 Å
Cd ×6; neighbours 8 Cd at 2.88–3.02 Å, 4 Pd at 2.91–2.95 Å
Pd ×2; neighbours 12 Cd at 2.91–2.95 Å
Volume 71.9 Å³ per formula unit, formation energy -0.302 eV/atom

PdCd3
Space group I4/mmm (No. 139), 8 atoms in the conventional cell
Cell: a = 4.090 Å, c = 8.600 Å
Cd ×4; neighbours 8 Cd at 2.89–2.97 Å, 4 Pd at 2.97 Å
Cd ×2; neighbours 4 Pd at 2.89 Å, 8 Cd at 2.97 Å
Pd ×2; neighbours 12 Cd at 2.89–2.97 Å
Volume 71.9 Å³ per formula unit, formation energy -0.296 eV/atom

Pd3Cd
Space group Pm-3m (No. 221), 4 atoms in the conventional cell
Cell: a = 3.949 Å
Cd ×1; neighbours 12 Pd at 2.79 Å
Pd ×3; neighbours 4 Cd at 2.79 Å, 8 Pd at 2.79 Å
Volume 61.6 Å³ per formula unit, formation energy -0.298 eV/atom